Crystal structures (calculated, from a machine-learned potential, ±0.05 eV/atom)

### LiLaFe4O12
Space group Cm (No. 8), 36 atoms in the conventional cell
Cell: a = 6.950 Å, b = 6.898 Å, c = 8.282 Å, β = 90.89 °
Li ×2; neighbours 5 O at 1.90–2.43 Å
La ×2; neighbours 10 O at 2.52–2.65 Å
Fe ×4; neighbours 6 O at 1.74–2.06 Å
Fe ×4; neighbours 5 O at 1.68–1.92 Å
O ×4; neighbours 2 Fe at 1.79–1.85 Å, 1 La at 2.54 Å
O ×4; neighbours 2 Fe at 1.76–1.92 Å, 1 La at 2.53 Å
O ×2; neighbours 2 Fe at 1.81 Å, 1 Li at 1.90 Å
O ×2; neighbours 2 Fe at 1.87 Å, 1 Li at 2.43 Å, 1 La at 2.65 Å
O ×2; neighbours 2 Fe at 1.87 Å, 1 La at 2.55 Å
O ×2; neighbours 2 Fe at 1.83 Å, 1 Li at 2.03 Å
O ×4; neighbours 2 Fe at 1.68–2.06 Å, 1 Li at 1.97 Å
O ×4; neighbours 1 Fe at 1.74 Å, 2 La at 2.52 Å
Volume 198.5 Å³ per formula unit, formation energy -1.371 eV/atom

### LiSrLa7Fe3O16
Space group P4mm (No. 99), 28 atoms in the conventional cell
Cell: a = 5.426 Å, c = 12.689 Å
Sr ×1; neighbours 9 O at 2.42–2.74 Å
Li ×1; neighbours 6 O at 1.91–2.34 Å
La ×2; neighbours 9 O at 2.39–2.77 Å
La ×1; neighbours 9 O at 2.26–2.75 Å
La ×1; neighbours 9 O at 2.26–2.75 Å
La ×2; neighbours 9 O at 2.39–2.78 Å
La ×1; neighbours 9 O at 2.37–2.76 Å
Fe ×2; neighbours 6 O at 1.92–2.30 Å
Fe ×1; neighbours 6 O at 1.93–2.27 Å
O ×1; neighbours 5 La at 2.26–2.77 Å, 1 Li at 2.34 Å
O ×2; neighbours 1 Fe at 2.17 Å, 3 La at 2.39–2.75 Å, 2 Sr at 2.74 Å
O ×1; neighbours 1 Li at 2.26 Å, 5 La at 2.26–2.78 Å
O ×2; neighbours 1 Fe at 2.30 Å, 5 La at 2.39–2.76 Å
O ×4; neighbours 2 Fe at 1.92 Å, 3 La at 2.57–2.64 Å, 1 Sr at 2.68 Å
O ×4; neighbours 1 Li at 1.91 Å, 1 Fe at 1.93 Å, 4 La at 2.56–2.59 Å
O ×1; neighbours 1 Fe at 2.07 Å, 1 Sr at 2.42 Å, 4 La at 2.74 Å
O ×1; neighbours 1 Fe at 2.27 Å, 5 La at 2.37–2.76 Å
Volume 373.5 Å³ per formula unit, formation energy -3.087 eV/atom

### LiLa2Fe2Te2O12
Space group P3 (No. 143), 19 atoms in the conventional cell
Cell: a = 5.270 Å, c = 10.134 Å
Li ×1; neighbours 6 O at 2.04–2.21 Å
La ×1; neighbours 6 O at 2.39–2.50 Å
La ×1; neighbours 6 O at 2.41–2.47 Å
Fe ×1; neighbours 6 O at 2.04–2.06 Å
Fe ×1; neighbours 6 O at 2.03–2.15 Å
Te ×1; neighbours 6 O at 1.90–1.94 Å
Te ×1; neighbours 6 O at 1.91–1.94 Å
O ×3; neighbours 1 Te at 1.90 Å, 1 Fe at 2.04 Å, 1 La at 2.50 Å
O ×3; neighbours 1 Te at 1.94 Å, 1 Li at 2.04 Å, 1 Fe at 2.15 Å, 1 La at 2.41 Å
O ×3; neighbours 1 Te at 1.91 Å, 1 Fe at 2.03 Å, 1 La at 2.39 Å
O ×3; neighbours 1 Te at 1.94 Å, 1 Fe at 2.06 Å, 1 Li at 2.21 Å, 1 La at 2.47 Å
Volume 243.7 Å³ per formula unit, formation energy -2.145 eV/atom

### Mg14LaFe
Space group P-6m2 (No. 187), 16 atoms in the conventional cell
Cell: a = 6.479 Å, c = 10.213 Å
La ×1; neighbours 12 Mg at 3.24–3.29 Å
Mg ×3; neighbours 10 Mg at 3.05–3.32 Å, 2 Fe at 3.24 Å
Mg ×3; neighbours 10 Mg at 3.07–3.41 Å, 2 La at 3.24 Å
Mg ×6; neighbours 1 Fe at 3.00 Å, 10 Mg at 3.05–3.31 Å, 1 La at 3.29 Å
Mg ×2; neighbours 12 Mg at 3.11–3.26 Å
Fe ×1; neighbours 12 Mg at 3.00–3.24 Å
Volume 371.3 Å³ per formula unit, formation energy 0.095 eV/atom

### MgLaMnFeO6
Space group Pc (No. 7), 20 atoms in the conventional cell
Cell: a = 5.260 Å, b = 5.395 Å, c = 9.143 Å, β = 124.77 °
La ×2; neighbours 12 O at 2.33–3.13 Å
Mg ×2; neighbours 6 O at 2.14–2.28 Å
Mn ×2; neighbours 6 O at 1.88–1.95 Å
Fe ×2; neighbours 6 O at 1.97–2.03 Å
O ×2; neighbours 1 Mn at 1.95 Å, 1 Fe at 2.01 Å, 1 Mg at 2.14 Å, 2 La at 2.56–3.02 Å
O ×2; neighbours 1 Mn at 1.93 Å, 1 Fe at 1.99 Å, 1 Mg at 2.19 Å, 2 La at 2.58–2.72 Å
O ×2; neighbours 1 Mn at 1.92 Å, 1 Fe at 2.03 Å, 1 Mg at 2.22 Å, 2 La at 2.59–2.69 Å
O ×2; neighbours 1 Mn at 1.88 Å, 1 Fe at 2.01 Å, 1 Mg at 2.23 Å, 2 La at 2.33–2.99 Å
O ×2; neighbours 1 Mn at 1.88 Å, 1 Fe at 1.97 Å, 1 Mg at 2.28 Å, 2 La at 2.41–3.08 Å
O ×2; neighbours 1 Mn at 1.88 Å, 1 Fe at 1.97 Å, 1 Mg at 2.23 Å, 2 La at 2.38–3.13 Å
Volume 106.6 Å³ per formula unit, formation energy -2.541 eV/atom

### MgLaFeMoO6
Space group Pc (No. 7), 20 atoms in the conventional cell
Cell: a = 5.349 Å, b = 5.537 Å, c = 9.336 Å, β = 124.66 °
La ×2; neighbours 12 O at 2.34–3.35 Å
Mg ×2; neighbours 6 O at 2.12–2.37 Å
Fe ×2; neighbours 6 O at 1.96–2.10 Å
Mo ×2; neighbours 6 O at 1.94–2.06 Å
O ×2; neighbours 1 Mo at 2.01 Å, 1 Fe at 2.10 Å, 1 Mg at 2.12 Å, 2 La at 2.52–3.25 Å
O ×2; neighbours 1 Fe at 2.04 Å, 1 Mo at 2.06 Å, 1 Mg at 2.16 Å, 2 La at 2.63–2.71 Å
O ×2; neighbours 1 Mo at 2.01 Å, 1 Fe at 2.09 Å, 1 Mg at 2.18 Å, 2 La at 2.61–2.74 Å
O ×2; neighbours 1 Mo at 1.99 Å, 1 Fe at 2.01 Å, 1 Mg at 2.27 Å, 2 La at 2.34–3.12 Å
O ×2; neighbours 1 Fe at 1.96 Å, 1 Mo at 1.99 Å, 1 Mg at 2.28 Å, 2 La at 2.40–3.35 Å
O ×2; neighbours 1 Mo at 1.94 Å, 1 Fe at 2.00 Å, 1 Mg at 2.37 Å, 2 La at 2.39–3.32 Å
Volume 113.7 Å³ per formula unit, formation energy -2.516 eV/atom

### MgLaFe2O6
Space group Pmn2_1 (No. 31), 20 atoms in the conventional cell
Cell: a = 7.544 Å, b = 5.411 Å, c = 5.273 Å
La ×2; neighbours 12 O at 2.34–3.11 Å
Mg ×2; neighbours 6 O at 2.14–2.25 Å
Fe ×4; neighbours 6 O at 1.92–2.00 Å
O ×2; neighbours 2 Fe at 1.99 Å, 1 Mg at 2.14 Å, 2 La at 2.56–3.03 Å
O ×4; neighbours 2 Fe at 1.95–2.00 Å, 1 Mg at 2.20 Å, 2 La at 2.60–2.71 Å
O ×2; neighbours 2 Fe at 1.95 Å, 1 Mg at 2.24 Å, 2 La at 2.34–2.99 Å
O ×4; neighbours 2 Fe at 1.92–1.94 Å, 1 Mg at 2.25 Å, 2 La at 2.41–3.11 Å
Volume 107.6 Å³ per formula unit, formation energy -2.361 eV/atom

### MgLa2Fe2O6
Space group P-1 (No. 2), 11 atoms in the conventional cell
Cell: a = 5.327 Å, b = 5.602 Å, c = 5.886 Å, α = 110.33 °, β = 108.73 °, γ = 97.66 °
La ×2; neighbours 7 O at 2.36–3.36 Å
Mg ×1; neighbours 6 O at 2.02–2.13 Å
Fe ×1; neighbours 6 O at 1.94–2.46 Å
Fe ×1; neighbours 4 O at 1.99–2.04 Å
O ×2; neighbours 1 Fe at 1.94 Å, 1 Mg at 2.13 Å, 2 La at 2.36–2.48 Å
O ×2; neighbours 2 Fe at 1.99–2.20 Å, 1 Mg at 2.02 Å, 2 La at 2.43–2.51 Å
O ×2; neighbours 1 Mg at 2.04 Å, 2 Fe at 2.04–2.46 Å, 3 La at 2.41–3.36 Å
Volume 149.9 Å³ per formula unit, formation energy -2.610 eV/atom